Isostructural JCrP2O8, J = Mn, Fe, Co, Ni and Cu, P2_1/m (No. 11) (calculated, from a machine-learned potential, ±0.03 eV per atom)

| compound | a (Å) | b (Å) | c (Å) | β (°) | volume per formula unit (Å³) | J–O distance (Å) | formation energy (eV per formula unit) |
| --- | --- | --- | --- | --- | --- | --- | --- |
| MnCrP2O8 | 4.708 | 5.712 | 9.618 | 91.7 | 129.3 | 1.83 | -28.74 |
| FeCrP2O8 | 4.714 | 5.667 | 9.728 | 91.1 | 129.9 | 1.90 | -27.95 |
| CoCrP2O8 | 4.720 | 5.671 | 9.612 | 91.9 | 128.6 | 1.84 | -26.18 |
| NiCrP2O8 | 4.653 | 5.596 | 9.755 | 90.8 | 127.0 | 1.94 | -25.53 |
| CuCrP2O8 | 4.709 | 5.704 | 9.693 | 92.6 | 130.1 | 1.87 | -24.59 |